Relaxed crystal structures (calculated, from a machine-learned potential, ±0.03 eV/atom)

### BaCO3
Space group Imm2 (No. 44), 10 atoms in the conventional cell
Cell: a = 4.107 Å, b = 7.149 Å, c = 5.373 Å
Ba ×2 at 0.5000 0.0000 0.0525; neighbours 8 O at 2.68–2.86 Å
C ×2 at 0.0000 0.0000 0.4888; neighbours 3 O at 1.28–1.29 Å
O ×2 at 0.0000 0.0000 0.7263; neighbours 1 C at 1.28 Å, 2 Ba at 2.70 Å
O ×4 at 0.5000 0.6536 0.8621; neighbours 1 C at 1.29 Å, 3 Ba at 2.68–2.86 Å
Volume 78.9 Å³ per formula unit, formation energy -2.479 eV/atom

### BaC2O4
Space group P2_12_12_1 (No. 19), 28 atoms in the conventional cell
Cell: a = 5.704 Å, b = 8.012 Å, c = 9.320 Å
Ba ×4 at 0.2207 0.1612 0.8524; neighbours 8 O at 2.73–3.16 Å
C ×4 at 0.6663 0.8877 0.0303; neighbours 2 O at 1.16 Å
C ×4 at 0.1469 0.1616 0.1573; neighbours 2 O at 1.29–1.31 Å
O ×4 at 0.7821 0.9950 0.9868; neighbours 1 C at 1.16 Å, 2 Ba at 3.10–3.16 Å
O ×4 at 0.5546 0.7792 0.0760; neighbours 1 C at 1.16 Å, 1 Ba at 3.05 Å
O ×4 at 0.0349 0.1287 0.2743; neighbours 1 C at 1.29 Å, 2 Ba at 2.73–2.80 Å
O ×4 at 0.3575 0.0979 0.1440; neighbours 1 C at 1.31 Å, 3 Ba at 2.83–2.88 Å
Volume 106.5 Å³ per formula unit, formation energy -1.677 eV/atom

### BaC2O5
Space group P1 (No. 1), 16 atoms in the conventional cell
Cell: a = 6.178 Å, b = 6.744 Å, c = 6.905 Å, α = 70.19 °, β = 74.68 °, γ = 63.24 °
Ba ×1 at 0.6444 0.2013 0.7082; neighbours 11 O at 2.63–3.16 Å
Ba ×1 at 0.2312 0.8161 0.2582; neighbours 11 O at 2.70–3.55 Å
C ×1 at 0.1585 0.2401 0.5745; neighbours 3 O at 1.24–1.37 Å
C ×1 at 0.6623 0.7335 0.5809; neighbours 2 O at 1.25 Å, 1 C at 1.56 Å
C ×1 at 0.5518 0.7013 0.8151; neighbours 2 O at 1.25 Å, 1 C at 1.56 Å
C ×1 at 0.6138 0.2138 0.1967; neighbours 2 O at 1.16 Å
O ×1 at 0.2571 0.3795 0.4731; neighbours 1 C at 1.26 Å, 2 Ba at 2.76–2.82 Å
O ×1 at 0.6209 0.6350 0.4788; neighbours 1 C at 1.25 Å, 2 Ba at 2.76 Å
O ×1 at 0.4566 0.5583 0.8914; neighbours 1 C at 1.25 Å, 2 Ba at 2.74–3.21 Å
O ×1 at 0.7117 0.2987 0.2442; neighbours 1 C at 1.16 Å, 3 Ba at 3.00–3.43 Å
O ×1 at 0.1126 0.1135 0.5101; neighbours 1 C at 1.24 Å, 2 Ba at 2.74–2.82 Å
O ×1 at 0.7826 0.8572 0.5121; neighbours 1 C at 1.26 Å, 2 Ba at 2.77–2.81 Å
O ×1 at 0.5645 0.8236 0.9108; neighbours 1 C at 1.26 Å, 2 Ba at 2.65–2.72 Å
O ×1 at 0.5196 0.1240 0.1511; neighbours 1 C at 1.16 Å, 2 Ba at 2.87–3.10 Å
O ×1 at 0.1019 0.2393 0.7808; neighbours 1 C at 1.37 Å, 1 O at 1.46 Å, 3 Ba at 3.13–3.55 Å
O ×1 at 0.0104 0.0647 0.9142; neighbours 1 O at 1.46 Å, 2 Ba at 2.63–2.70 Å
Volume 119.8 Å³ per formula unit, formation energy -1.834 eV/atom